Polymorphs of Li5Co2MnO8 (computed, machine-learned potential, ±7 meV/atom)

a) C2/m, 126.6 Å³ per formula unit, energy above the lowest 21 meV/atom; a = 9.697 Å, b = 5.604 Å, c = 5.660 Å, β = 124.6 °
   Li: 6 O at 1.99–2.12 Å
   Mn: 6 O at 1.89–1.92 Å
   Co: 6 O at 1.87–1.92 Å
   O: 1 to 2 Co at 1.87–1.92 Å, 3 to 4 Li at 1.99–2.12 Å, 0 to 1 Mn at 1.89–1.92 Å

b) P2/m, 130.6 Å³ per formula unit, energy above the lowest 86 meV/atom; a = 4.882 Å, b = 2.828 Å, c = 9.637 Å, β = 101.0 °
   Li: 6 O at 1.88–2.38 Å
   Mn: 6 O at 1.90 Å
   Co: 6 O at 1.84–1.92 Å
   O: 0 to 2 Mn at 1.90 Å, 1 to 2 Co at 1.84–1.92 Å, 3 to 5 Li at 1.88–2.38 Å

c) P1, 127.1 Å³ per formula unit, energy above the lowest 0 meV/atom; a = 4.861 Å, b = 4.939 Å, c = 5.608 Å, α = 73.3 °, β = 90.0 °, γ = 80.7 °
   Li: 6 O at 1.99–2.16 Å
   Mn: 6 O at 1.85–1.96 Å
   Co: 6 O at 1.84–1.93 Å
   O: 1 to 2 Co at 1.84–1.93 Å, 3 to 4 Li at 1.99–2.16 Å, 0 to 1 Mn at 1.85–1.96 Å

---

Polymorphs of Li5Co2Ni3O10 (±13 kJ/mol)

1) P-1, 161.5 Å³ per formula unit, relative energy 57.1 kJ/mol; a = 4.924 Å, b = 4.940 Å, c = 7.455 Å, α = 102.6 °, β = 109.2 °, γ = 99.5 °
   Li: 6 O at 1.98–2.19 Å
   Co: 6 O at 1.88–1.96 Å
   Ni: 6 O at 1.87–2.06 Å
   O: 0 to 3 Ni at 1.87–2.06 Å, 1 to 2 Co at 1.88–1.96 Å, 2 to 4 Li at 1.98–2.19 Å
2) P2/m, 162.4 Å³ per formula unit, relative energy 0.0 kJ/mol; a = 5.661 Å, b = 2.781 Å, c = 20.814 Å, β = 97.7 °
   Li: 6 O at 2.00–2.25 Å
   Co: 6 O at 1.90–1.94 Å
   Ni: 6 O at 1.89–2.13 Å
   O: 0 to 3 Ni at 1.89–2.13 Å, 3 Li at 2.00–2.25 Å, 0 to 3 Co at 1.90–1.94 Å
3) P1, 161.7 Å³ per formula unit, relative energy 55.7 kJ/mol; a = 4.906 Å, b = 4.949 Å, c = 7.466 Å, α = 102.6 °, β = 109.1 °, γ = 99.4 °
   Li: 6 O at 1.97–2.24 Å
   Co: 6 O at 1.88–1.97 Å
   Ni: 6 O at 1.86–2.10 Å
   O: 0 to 3 Ni at 1.86–2.10 Å, 1 to 2 Co at 1.88–1.97 Å, 2 to 4 Li at 1.97–2.24 Å

---

Polymorphs of Li5Co2V3O10 (±7 meV/atom)

A) P-1, 178.3 Å³ per formula unit, energy above the lowest 42 meV/atom; a = 5.003 Å, b = 5.107 Å, c = 7.779 Å, α = 107.0 °, β = 102.7 °, γ = 101.2 °
   Li: 5 to 6 O at 1.91–2.33 Å
   V: 6 O at 1.72–2.10 Å
   Co: 6 O at 1.97–2.29 Å
   O: 0 to 3 V at 1.72–2.10 Å, 2 to 4 Li at 1.91–2.33 Å, 1 to 2 Co at 1.97–2.29 Å

B) P-1, 174.2 Å³ per formula unit, energy above the lowest 0 meV/atom; a = 5.059 Å, b = 5.840 Å, c = 6.532 Å, α = 102.9 °, β = 97.6 °, γ = 108.3 °
   Li: 6 O at 2.03–2.21 Å
   V: 6 O at 1.74–2.10 Å
   Co: 6 O at 2.03–2.15 Å
   O: 1 to 3 V at 1.74–2.10 Å, 2 to 4 Li at 2.03–2.21 Å, 1 to 2 Co at 2.03–2.15 Å

---

Polymorphs of Li5Co3Fe2O10 (±3 kcal/mol)

1) Pm, 166.1 Å³ per formula unit, energy above the lowest 0.0 kcal/mol
   Li: 6 O at 2.02–2.15 Å
   Fe: 6 O at 1.99–2.03 Å
   Co: 6 O at 1.91–1.95 Å
   O: 0 to 3 Co at 1.91–1.95 Å, 3 Li at 2.02–2.15 Å, 0 to 3 Fe at 1.99–2.03 Å

2) P-1, 166.4 Å³ per formula unit, energy above the lowest 25.0 kcal/mol
   Li: 6 O at 1.95–2.33 Å
   Fe: 6 O at 1.92–2.26 Å
   Co: 6 O at 1.89–2.00 Å
   O: 0 to 3 Co at 1.89–2.00 Å, 2 to 4 Li at 1.95–2.33 Å, 1 to 2 Fe at 1.92–2.26 Å

3) P-1, 166.2 Å³ per formula unit, energy above the lowest 28.1 kcal/mol
   Li: 6 O at 1.99–2.37 Å
   Fe: 6 O at 1.92–2.08 Å
   Co: 6 O at 1.90–2.18 Å
   O: 1 to 3 Co at 1.90–2.18 Å, 2 to 4 Li at 1.99–2.37 Å, 1 to 2 Fe at 1.92–2.08 Å

---

Polymorphs of Li5Co3Ni2O10

a) P1, 196.5 Å³ per formula unit, energy above the lowest 155.1 kcal/mol; a = 5.484 Å, b = 6.061 Å, c = 6.166 Å, α = 98.7 °, β = 101.4 °, γ = 96.4 °
   Li: 4 to 5 O at 1.88–2.48 Å
   Co: 4 to 6 O at 1.85–2.18 Å
   Ni: 4 O at 1.85–1.89 Å
   O: 0 to 1 Ni at 1.85–1.89 Å, 2 to 3 Li at 1.88–2.48 Å, 0 to 3 Co at 1.85–2.18 Å, 0 to 1 O at 1.50 Å
b) P1, 163.4 Å³ per formula unit, energy above the lowest 4.4 kcal/mol; a = 4.875 Å, b = 5.010 Å, c = 7.503 Å, α = 103.3 °, β = 108.2 °, γ = 99.9 °
   Li: 6 O at 1.97–2.27 Å
   Co: 6 O at 1.89–2.11 Å
   Ni: 6 O at 1.84–2.10 Å
   O: 0 to 3 Co at 1.89–2.11 Å, 1 to 2 Ni at 1.84–2.10 Å, 2 to 4 Li at 1.97–2.27 Å
c) P1, 162.3 Å³ per formula unit, energy above the lowest 2.5 kcal/mol; a = 4.856 Å, b = 7.471 Å, c = 9.994 Å, α = 109.7 °, β = 97.7 °, γ = 102.6 °
   Li: 6 O at 1.94–2.34 Å
   Co: 6 O at 1.88–2.18 Å
   Ni: 6 O at 1.83–2.25 Å
   O: 0 to 3 Co at 1.88–2.18 Å, 1 to 2 Ni at 1.83–2.25 Å, 2 to 4 Li at 1.94–2.34 Å
d) P-1, 161.1 Å³ per formula unit, energy above the lowest 0.0 kcal/mol; a = 4.843 Å, b = 4.964 Å, c = 7.464 Å, α = 106.4 °, β = 102.7 °, γ = 101.7 °
   Li: 6 O at 1.95–2.38 Å
   Co: 6 O at 1.88–1.97 Å
   Ni: 6 O at 1.85–2.27 Å
   O: 0 to 3 Co at 1.88–1.97 Å, 2 to 4 Li at 1.95–2.38 Å, 1 to 2 Ni at 1.85–2.27 Å

---

Polymorphs of Li5Co3Sn2O10

a) P-1, 185.9 Å³ per formula unit, energy above the lowest 0.0 kcal/mol
   Li: 6 O at 2.01–2.37 Å
   Co: 6 O at 1.94–2.24 Å
   Sn: 6 O at 2.01–2.10 Å
   O: 0 to 3 Co at 1.94–2.24 Å, 1 to 2 Sn at 2.01–2.10 Å, 2 to 4 Li at 2.01–2.37 Å
b) P1, 214.2 Å³ per formula unit, energy above the lowest 205.6 kcal/mol
   Li: 4 to 5 O at 1.83–2.43 Å
   Co: 3 to 6 O at 1.94–2.22 Å
   Sn: 4 O at 1.96–2.24 Å
   O: 1 to 4 Li at 1.83–2.43 Å, 0 to 1 Sn at 1.96–2.24 Å, 0 to 2 Co at 1.94–2.22 Å, 0 to 1 O at 1.50–1.52 Å
c) P1, 188.6 Å³ per formula unit, energy above the lowest 20.8 kcal/mol
   Li: 5 to 6 O at 1.91–2.48 Å
   Co: 6 O at 1.92–2.25 Å, 1 to 2 Co at 2.55–2.59 Å
   Sn: 6 O at 2.02–2.08 Å
   O: 0 to 3 Co at 1.92–2.25 Å, 1 to 2 Sn at 2.02–2.08 Å, 1 to 4 Li at 1.91–2.48 Å